Crystal structures of Mg6TiMn (computed, from a machine-learned potential, ±1.2 kcal/mol)

1) Amm2, 165.1 Å³ per formula unit, relative energy 0.0 kcal/mol; a = 4.909 Å, b = 6.152 Å, c = 10.934 Å
   Mg (0.000, 0.741, 0.082): 8 Mg at 2.97–3.18 Å, 2 Mn at 2.98–3.29 Å, 2 Ti at 3.07 Å
   Mg (0.000, 0.000, 0.329): 10 Mg at 3.03–3.14 Å, 2 Mn at 3.08 Å
   Mg (0.500, 0.257, 0.420): 8 Mg at 2.99–3.19 Å, 2 Ti at 3.01–3.26 Å, 2 Mn at 3.08 Å
   Mg (0.500, 0.000, 0.167): 10 Mg at 3.03–3.19 Å, 2 Ti at 3.08 Å
   Ti (0.500, 0.500, 0.181): 2 Mn at 2.88 Å, 10 Mg at 3.01–3.26 Å
   Mn (0.000, 0.500, 0.318): 2 Ti at 2.88 Å, 10 Mg at 2.98–3.29 Å

2) Amm2, 165.8 Å³ per formula unit, relative energy 2.5 kcal/mol; a = 4.948 Å, b = 6.159 Å, c = 10.880 Å
   Mg (0.000, 0.251, 0.419): 8 Mg at 3.07–3.09 Å, 2 Mn at 3.08–3.17 Å, 2 Ti at 3.11–3.14 Å
   Mg (0.500, 0.748, 0.087): 8 Mg at 3.02–3.23 Å, 2 Mn at 3.04 Å, 2 Ti at 3.05 Å
   Mg (0.500, 0.000, 0.325): 10 Mg at 3.02–3.23 Å, 2 Mn at 3.03 Å
   Mg (0.500, 0.500, 0.328): 2 Ti at 3.01 Å, 10 Mg at 3.04–3.21 Å
   Ti (0.000, 0.500, 0.171): 10 Mg at 3.01–3.14 Å, 2 Mn at 3.08 Å
   Mn (0.000, 0.000, 0.165): 10 Mg at 3.03–3.17 Å, 2 Ti at 3.08 Å

---

Crystal structures of Mg6TiMo (±5 kJ/mol)

1) Amm2, 158.0 Å³ per formula unit, energy above the lowest 52.6 kJ/mol
   Mg: 8 Mg at 2.90–3.11 Å, 2 Ti at 3.08–3.13 Å, 2 Mo at 3.11 Å
   Mg: 8 Mg at 2.83–3.32 Å, 2 Mo at 3.01 Å, 2 Ti at 3.04 Å
   Mg: 10 Mg at 2.91–3.24 Å, 2 Ti at 2.96 Å
   Mg: 10 Mg at 2.90–3.32 Å, 2 Mo at 2.92 Å
   Ti: 2 Mo at 2.90 Å, 10 Mg at 2.96–3.13 Å
   Mo: 2 Ti at 2.90 Å, 10 Mg at 2.92–3.11 Å
2) Amm2, 158.6 Å³ per formula unit, energy above the lowest 0.0 kJ/mol
   Mg: 8 Mg at 2.88–3.20 Å, 2 Ti at 2.90–3.38 Å, 2 Mo at 3.10 Å
   Mg: 10 Mg at 2.95–3.20 Å, 2 Ti at 3.00 Å
   Mg: 8 Mg at 2.90–3.17 Å, 2 Mo at 2.91–3.37 Å, 2 Ti at 3.11 Å
   Mg: 10 Mg at 2.95–3.17 Å, 2 Mo at 3.00 Å
   Ti: 2 Mo at 2.68 Å, 10 Mg at 2.90–3.38 Å
   Mo: 2 Ti at 2.68 Å, 10 Mg at 2.91–3.37 Å

---

Crystal structures of Mg6TiNbO8 (±10 kJ/mol)

1) Pmm2, 153.7 Å³ per formula unit, energy above the lowest 0.0 kJ/mol
   Mg: 6 O at 2.05–2.20 Å
   Ti: 6 O at 2.12–2.22 Å, 2 Nb at 2.71 Å
   Nb: 6 O at 2.12–2.26 Å, 2 Ti at 2.71 Å
   O: 2 to 6 Mg at 2.05–2.20 Å, 0 to 2 Ti at 2.12–2.22 Å, 0 to 2 Nb at 2.12–2.26 Å

2) P4/mmm, 158.4 Å³ per formula unit, energy above the lowest 155.8 kJ/mol
   Mg: 6 O at 2.12–2.17 Å
   Ti: 6 O at 2.09–2.15 Å
   Nb: 6 O at 2.15–2.20 Å
   O: 0 to 2 Ti at 2.09–2.15 Å, 4 to 6 Mg at 2.12–2.17 Å, 0 to 2 Nb at 2.15–2.20 Å